Relaxed crystal structure (calculated, ±0.7 kcal/mol per atom)

### LiSmW2O8
Space group I-4 (No. 82), 24 atoms in the conventional cell
Cell: a = 5.188 Å, c = 11.102 Å
Li ×2 at 0.5000 0.5000 0.5000; neighbours 8 O at 2.39–2.44 Å
Sm ×2 at 0.5000 0.0000 0.7500; neighbours 8 O at 2.38–2.42 Å
W ×2 at 0.5000 0.5000 0.0000; neighbours 8 O at 1.79–2.84 Å
W ×2 at 0.0000 0.5000 0.7500; neighbours 8 O at 1.79–2.81 Å
O ×8 at 0.6567 0.2597 0.9111; neighbours 2 W at 1.79–2.81 Å, 1 Sm at 2.38 Å, 1 Li at 2.44 Å
O ×8 at 0.2446 0.6570 0.6632; neighbours 2 W at 1.79–2.84 Å, 1 Li at 2.39 Å, 1 Sm at 2.42 Å
Volume 149.4 Å³ per formula unit, formation energy -735 kcal/mol
Same arrangement of atoms: LiGdW2O8, CaCdW2O8